## Crystal structures (calculated, ±1.2 kcal/mol per atom)

### Ag2CO3
Space group Ima2 (No. 46), 72 atoms in the conventional cell
Cell: a = 6.565 Å, b = 15.624 Å, c = 9.019 Å
Ag ×8 at 0.0002 0.1607 0.0894
Ag ×4 at 0.7500 0.3175 0.9383
Ag ×4 at 0.2500 0.3148 0.9294
Ag ×4 at 0.7500 0.0030 0.8822
Ag ×4 at 0.5000 0.0000 0.5715
C ×8 at 0.4997 0.3333 0.2500
C ×4 at 0.7500 0.0001 0.2500
O ×4 at 0.2500 0.4553 0.6300
O ×8 at 0.4987 0.3863 0.3588
O ×8 at 0.9991 0.2525 0.2751
O ×4 at 0.7500 0.0825 0.2428
O ×8 at 0.4992 0.3612 0.1161
O ×4 at 0.2500 0.4625 0.8772
Volume 77.1 Å³ per formula unit, formation energy -120 kcal/mol

### NaTaSi3Ge3S3O24
Space group P1 (No. 1), 105 atoms in the conventional cell
Cell: a = 8.277 Å, b = 8.389 Å, c = 22.276 Å, α = 93.34 °, β = 92.40 °, γ = 119.41 °
Na: neighbours 6 to 8 O at 2.23–3.03 Å
Ta: neighbours 6 O at 1.81–2.24 Å
Si: neighbours 4 O at 1.58–1.65 Å
Ge: neighbours 4 to 6 O at 1.71–2.22 Å
S: neighbours 4 O at 1.42–1.55 Å
O: neighbours 0 to 1 S at 1.42–1.55 Å, 0 to 1 Ge at 1.71–2.22 Å, 0 to 1 Si at 1.58–1.65 Å, 0 to 1 Na at 2.23–3.03 Å, 0 to 1 Ta at 1.81–2.24 Å
Volume 446.9 Å³ per formula unit, formation energy -1750 kcal/mol

### NaCe8Se12
Space group I-42d (No. 122), 84 atoms in the conventional cell
Cell: a = 8.895 Å, c = 26.787 Å
Na ×4 at 0.0000 0.5000 0.2500
Ce ×16 at 0.7540 0.6300 0.0404
Ce ×8 at 0.5000 0.0000 0.0835
Ce ×8 at 0.8794 0.2500 0.1250
Se ×16 at 0.4260 0.6742 0.0670
Se ×16 at 0.1786 0.0743 0.1027
Se ×16 at 0.9223 0.1745 0.2340
Volume 529.9 Å³ per formula unit, formation energy -1072 kcal/mol

### CsOsC3Cl3O3
Space group P2_1/c (No. 14), 44 atoms in the conventional cell
Cell: a = 9.770 Å, b = 9.040 Å, c = 10.934 Å, β = 90.11 °
Cs ×4 at 0.8808 0.2435 0.9578
Os ×4 at 0.2940 0.1194 0.2918
C ×4 at 0.3727 0.1230 0.1335
C ×4 at 0.4690 0.1278 0.3671
C ×4 at 0.2758 0.3288 0.2939
Cl ×4 at 0.1937 0.1083 0.4939
Cl ×4 at 0.0651 0.0872 0.2087
Cl ×4 at 0.3173 0.8518 0.2942
O ×4 at 0.4224 0.1217 0.0393
O ×4 at 0.5724 0.1270 0.4149
O ×4 at 0.2672 0.4544 0.2985
Volume 241.4 Å³ per formula unit, formation energy -295 kcal/mol

### SrMn7N10
Space group Pc (No. 7), 36 atoms in the conventional cell
Cell: a = 6.934 Å, b = 6.835 Å, c = 10.030 Å, β = 107.78 °
Sr ×2 at 0.9525 0.5458 0.6266
Mn ×2 at 0.5153 0.5080 0.8197
Mn ×2 at 0.3450 0.5431 0.0011
Mn ×2 at 0.1131 0.9270 0.0877
Mn ×2 at 0.6976 0.8779 0.9942
Mn ×2 at 0.8527 0.1477 0.8215
Mn ×2 at 0.2833 0.1452 0.8987
Mn ×2 at 0.4914 0.8682 0.6875
N ×2 at 0.7202 0.3631 0.8247
N ×2 at 0.5766 0.6453 0.9849
N ×2 at 0.2764 0.4116 0.8370
N ×2 at 0.1660 0.7077 0.0114
N ×2 at 0.3075 0.0048 0.7408
N ×2 at 0.4107 0.6179 0.6486
N ×2 at 0.9082 0.8604 0.1558
N ×2 at 0.0597 0.1461 0.9800
N ×2 at 0.7271 0.9182 0.8197
N ×2 at 0.5392 0.0599 0.0295
Volume 226.3 Å³ per formula unit, formation energy -9 kcal/mol

### NbF3
Space group Pm-3m (No. 221), 4 atoms in the conventional cell
Cell: a = 4.140 Å
Nb ×1 at 0.0000 0.0000 0.0000
F ×3 at 0.0000 0.5000 0.0000
Volume 70.9 Å³ per formula unit, formation energy -256 kcal/mol

### La7Ru3O18
Space group R-3c (No. 167), 336 atoms in the conventional cell
Cell: a = 9.805 Å, c = 56.127 Å
La ×36 at 0.9438 0.3283 0.0506
La ×12 at 0.3333 0.6667 0.0630
La ×36 at 0.3617 0.9897 0.1873
Ru ×18 at 0.9974 0.6641 0.0833
Ru ×12 at 0.0000 0.0000 0.1619
Ru ×6 at 0.3333 0.6667 0.1667
O ×36 at 0.5175 0.5419 0.2743
O ×36 at 0.9396 0.1249 0.1405
O ×36 at 0.9965 0.2020 0.2226
O ×36 at 0.4191 0.2281 0.2506
O ×36 at 0.8730 0.0642 0.3212
O ×36 at 0.9975 0.1660 0.0191
Volume 389.4 Å³ per formula unit, formation energy -1802 kcal/mol

### K4SnO3
Space group Pbca (No. 61), 64 atoms in the conventional cell
Cell: a = 6.455 Å, b = 11.099 Å, c = 18.736 Å
K ×8 at 0.8757 0.8250 0.3431
K ×8 at 0.7400 0.5570 0.4634
K ×8 at 0.7228 0.6901 0.0562
K ×8 at 0.5432 0.6146 0.2976
Sn ×8 at 0.8915 0.9307 0.1500
O ×8 at 0.9579 0.5927 0.3431
O ×8 at 0.6266 0.9801 0.0984
O ×8 at 0.5449 0.8484 0.4323
Volume 167.8 Å³ per formula unit, formation energy -283 kcal/mol